Crystal structures (computed, from a machine-learned potential, ±0.03 eV per atom)

Li6MnV3P6O24
Space group P1 (No. 1), 80 atoms in the conventional cell
Cell: a = 8.351 Å, b = 8.851 Å, c = 14.276 Å, α = 105.70 °, β = 90.25 °, γ = 117.76 °
Li: neighbours 4 O at 1.89–2.23 Å
Mn: neighbours 6 O at 1.90–2.18 Å
V: neighbours 6 O at 1.90–2.08 Å
P: neighbours 4 O at 1.48–1.59 Å
O: neighbours 1 P at 1.48–1.59 Å, 0 to 2 Li at 1.89–2.23 Å, 0 to 1 V at 1.90–2.08 Å, 0 to 1 Mn at 1.90–2.18 Å
Volume 444.2 Å³ per formula unit, formation energy -103.90 eV per formula unit

AlGaBr4
Space group Pnna (No. 52), 24 atoms in the conventional cell
Cell: a = 7.588 Å, b = 9.890 Å, c = 9.972 Å
Al ×4 at 0.3575 0.7500 0.2500
Ga ×4 at 0.2500 0.5000 0.6830
Br ×8 at 0.1647 0.6838 0.5509
Br ×8 at 0.9946 0.5466 0.1833
Volume 187.1 Å³ per formula unit, formation energy -4.65 eV per formula unit

CeZr3O8
Space group Amm2 (No. 38), 24 atoms in the conventional cell
Cell: a = 3.647 Å, b = 7.264 Å, c = 10.452 Å
Ce ×2 at 0.5000 0.0000 0.5015
Zr ×2 at 0.5000 0.0000 0.9977
Zr ×4 at 0.0000 0.7543 0.2497
O ×2 at 0.0000 0.0000 0.3834
O ×2 at 0.0000 0.0000 0.8993
O ×4 at 0.5000 0.2591 0.3526
O ×4 at 0.5000 0.2598 0.6093
O ×2 at 0.0000 0.0000 0.6497
O ×2 at 0.0000 0.0000 0.1452
Volume 138.4 Å³ per formula unit, formation energy -45.02 eV per formula unit

MgCr2V2O8
Space group C2/m (No. 12), 26 atoms in the conventional cell
Cell: a = 9.962 Å, b = 5.840 Å, c = 5.683 Å, β = 123.49 °
Mg ×2 at 0.0000 0.5000 0.5000
V ×4 at 0.8823 0.0000 0.6269
Cr ×4 at 0.2500 0.7500 0.0000
O ×8 at 0.0133 0.7623 0.7556
O ×4 at 0.7563 0.0000 0.2461
O ×4 at 0.7452 0.0000 0.7585
Volume 137.9 Å³ per formula unit, formation energy -31.54 eV per formula unit

MgTi4O8
Space group Pm (No. 6), 13 atoms in the conventional cell
Cell: a = 5.089 Å, b = 2.946 Å, c = 9.537 Å, β = 90.69 °
Mg ×1 at 0.5132 0.0000 0.9316
Ti ×1 at 0.5055 0.0000 0.3530
Ti ×1 at 0.4980 0.5000 0.6258
Ti ×1 at 0.0009 0.5000 0.1459
Ti ×1 at 0.0053 0.0000 0.8489
O ×1 at 0.3093 0.0000 0.5499
O ×1 at 0.6836 0.5000 0.4583
O ×1 at 0.7808 0.5000 0.9584
O ×1 at 0.1850 0.0000 0.0378
O ×1 at 0.7077 0.0000 0.7216
O ×1 at 0.2790 0.5000 0.2814
O ×1 at 0.2773 0.5000 0.8058
O ×1 at 0.7669 0.0000 0.2120
Volume 143.0 Å³ per formula unit, formation energy -40.49 eV per formula unit

CaCdS2
Space group R-3m (No. 166), 12 atoms in the conventional cell
Cell: a = 3.939 Å, c = 18.924 Å
Ca ×3 at 0.6667 0.3333 0.3333
Cd ×3 at 0.3333 0.6667 0.1667
S ×6 at 0.6667 0.3333 0.0872
Volume 84.8 Å³ per formula unit, formation energy -6.29 eV per formula unit
Same arrangement of atoms: U2CN, MgNiO2, LiTmO2, CeNdS2

---

Crystal structures (±0.7 kcal/mol per atom)

Li2Ni2S3
Space group C2/c (No. 15), 56 atoms in the conventional cell
Cell: a = 13.296 Å, b = 11.782 Å, c = 6.379 Å, β = 118.54 °
Li ×8; neighbours 5 S at 2.39–2.72 Å
Li ×4; neighbours 6 S at 2.56–2.72 Å
Li ×4; neighbours 6 S at 2.61–2.68 Å
Ni ×8; neighbours 4 S at 2.21–2.24 Å
Ni ×8; neighbours 4 S at 2.20–2.24 Å
S ×8; neighbours 3 Ni at 2.22–2.24 Å, 4 Li at 2.63–2.72 Å
S ×8; neighbours 3 Ni at 2.21 Å, 3 Li at 2.47–2.63 Å
S ×8; neighbours 2 Ni at 2.20–2.24 Å, 4 Li at 2.39–2.70 Å
Volume 109.7 Å³ per formula unit, formation energy -128 kcal/mol

Ba12FeSi3S20
Space group Pm (No. 6), 36 atoms in the conventional cell
Cell: a = 8.497 Å, b = 9.510 Å, c = 11.801 Å, β = 91.39 °
Ba ×2; neighbours 9 S at 3.20–3.69 Å
Ba ×2; neighbours 9 S at 3.19–3.69 Å
Ba ×2; neighbours 9 S at 3.17–3.83 Å
Ba ×2; neighbours 9 S at 3.24–3.79 Å
Ba ×1; neighbours 8 S at 3.07–3.44 Å
Ba ×1; neighbours 8 S at 3.03–3.39 Å
Ba ×1; neighbours 8 S at 3.07–3.32 Å
Ba ×1; neighbours 8 S at 2.99–3.45 Å
Fe ×1; neighbours 4 S at 2.21–2.24 Å
Si ×1; neighbours 4 S at 2.10 Å
Si ×1; neighbours 4 S at 2.09–2.13 Å
Si ×1; neighbours 4 S at 2.10–2.11 Å
S ×1; neighbours 6 Ba at 3.03–3.38 Å
S ×1; neighbours 6 Ba at 3.27–3.49 Å
S ×1; neighbours 6 Ba at 3.12–3.32 Å
S ×1; neighbours 6 Ba at 3.07–3.45 Å
S ×1; neighbours 1 Fe at 2.24 Å, 5 Ba at 3.12–3.51 Å
S ×1; neighbours 1 Si at 2.11 Å, 5 Ba at 3.17–3.32 Å
S ×1; neighbours 1 Si at 2.09 Å, 5 Ba at 3.20–3.27 Å
S ×1; neighbours 1 Si at 2.10 Å, 5 Ba at 3.17–3.37 Å
S ×1; neighbours 1 Fe at 2.24 Å, 5 Ba at 3.15–3.28 Å
S ×1; neighbours 1 Si at 2.11 Å, 5 Ba at 3.17–3.41 Å
S ×1; neighbours 1 Si at 2.13 Å, 5 Ba at 3.20–3.39 Å
S ×1; neighbours 1 Si at 2.11 Å, 5 Ba at 3.19–3.44 Å
S ×2; neighbours 1 Si at 2.10 Å, 5 Ba at 3.07–3.79 Å
S ×2; neighbours 1 Si at 2.10 Å, 5 Ba at 3.14–3.83 Å
S ×2; neighbours 1 Si at 2.10 Å, 5 Ba at 3.09–3.69 Å
S ×2; neighbours 1 Fe at 2.21 Å, 5 Ba at 2.99–3.69 Å
Volume 953.2 Å³ per formula unit, formation energy -1649 kcal/mol

RbCO2
Space group P2_1/c (No. 14), 32 atoms in the conventional cell
Cell: a = 6.228 Å, b = 10.301 Å, c = 8.200 Å, β = 98.72 °
Rb ×4; neighbours 10 O at 2.80–3.56 Å
Rb ×4; neighbours 9 O at 2.85–3.46 Å
C ×4; neighbours 2 O at 1.25 Å, 1 C at 1.53 Å
C ×4; neighbours 2 O at 1.26 Å, 1 C at 1.53 Å
O ×4; neighbours 1 C at 1.26 Å, 5 Rb at 2.94–3.15 Å
O ×4; neighbours 1 C at 1.26 Å, 5 Rb at 2.85–3.56 Å
O ×4; neighbours 1 C at 1.26 Å, 4 Rb at 2.87–3.04 Å
O ×4; neighbours 1 C at 1.25 Å, 5 Rb at 2.80–3.49 Å
Volume 65.0 Å³ per formula unit, formation energy -160 kcal/mol